## Relaxed crystal structures (calculated, from a machine-learned potential, ±0.9 kcal/mol per atom)

Pb3BO4F
Space group Pbcm (No. 57), 36 atoms in the conventional cell
Cell: a = 7.553 Å, b = 6.475 Å, c = 11.886 Å
B ×4 at 0.9771 0.7500 0.5000; neighbours 3 O at 1.38 Å
Pb ×8 at 0.3327 0.5325 0.3952; neighbours 3 O at 2.16–2.41 Å, 2 F at 2.51–2.95 Å
Pb ×4 at 0.8910 0.5622 0.2500; neighbours 6 O at 2.38–2.96 Å
O ×4 at 0.1907 0.4176 0.2500; neighbours 4 Pb at 2.16–2.45 Å
O ×8 at 0.0681 0.7029 0.4025; neighbours 1 B at 1.38 Å, 3 Pb at 2.28–2.96 Å
O ×4 at 0.2050 0.2500 0.5000; neighbours 1 B at 1.38 Å, 2 Pb at 2.41 Å
F ×4 at 0.4275 0.7914 0.2500; neighbours 4 Pb at 2.51–2.95 Å
Volume 145.3 Å³ per formula unit, formation energy -370 kcal/mol

Pb8B9O21F
Space group R-3c (No. 167), 234 atoms in the conventional cell
Cell: a = 9.683 Å, c = 38.134 Å
B ×18 at 0.0000 0.1531 0.7500; neighbours 4 O at 1.45–1.49 Å
B ×36 at 0.0887 0.3691 0.7987; neighbours 3 O at 1.36–1.39 Å
Pb ×36 at 0.9152 0.5876 0.7928; neighbours 5 O at 2.21–2.81 Å, 1 F at 2.88 Å
Pb ×12 at 0.3333 0.6667 0.8320; neighbours 6 O at 2.37–2.70 Å
O ×36 at 0.0270 0.4355 0.8220; neighbours 1 B at 1.39 Å, 3 Pb at 2.21–2.70 Å
O ×36 at 0.9820 0.2352 0.7812; neighbours 2 B at 1.36–1.49 Å, 1 Pb at 2.63 Å
O ×18 at 0.8545 0.0000 0.7500; neighbours 2 B at 1.45 Å, 2 Pb at 2.81 Å
O ×36 at 0.2497 0.4426 0.7946; neighbours 1 B at 1.36 Å, 2 Pb at 2.34–2.37 Å
F ×6 at 0.6667 0.3333 0.8333; neighbours 6 Pb at 2.88 Å
Volume 516.1 Å³ per formula unit, formation energy -1913 kcal/mol

Pb6B3O10F
Space group Pbcm (No. 57), 80 atoms in the conventional cell
Cell: a = 6.783 Å, b = 17.023 Å, c = 11.019 Å
B ×4 at 0.3026 0.2751 0.2500; neighbours 3 O at 1.36–1.43 Å
B ×8 at 0.7211 0.5066 0.4974; neighbours 3 O at 1.36–1.39 Å
Pb ×8 at 0.5366 0.3445 0.4364; neighbours 4 O at 2.23–2.64 Å
Pb ×4 at 0.9321 0.5309 0.7500; neighbours 4 O at 2.28–3.09 Å
Pb ×4 at 0.4180 0.4351 0.7500; neighbours 7 O at 2.31–2.94 Å
Pb ×8 at 0.0077 0.3348 0.5890; neighbours 4 O at 2.25–2.77 Å, 1 F at 2.38 Å
O ×4 at 0.0839 0.4098 0.7500; neighbours 4 Pb at 2.25–2.31 Å
O ×4 at 0.4065 0.3480 0.2500; neighbours 1 B at 1.43 Å, 3 Pb at 2.24–3.09 Å
O ×8 at 0.2795 0.4120 0.5068; neighbours 1 B at 1.39 Å, 3 Pb at 2.23–2.87 Å
O ×8 at 0.6713 0.4674 0.3913; neighbours 1 B at 1.39 Å, 2 Pb at 2.34–2.35 Å
O ×8 at 0.7678 0.4661 0.6004; neighbours 1 B at 1.36 Å, 3 Pb at 2.28–2.94 Å
O ×8 at 0.2669 0.2563 0.6390; neighbours 1 B at 1.36 Å, 2 Pb at 2.28–2.64 Å
F ×4 at 0.8373 0.2707 0.7500; neighbours 2 Pb at 2.38 Å
Volume 318.1 Å³ per formula unit, formation energy -845 kcal/mol

Sm3B2O6F3
Space group C2/c (No. 15), 56 atoms in the conventional cell
Cell: a = 12.779 Å, b = 6.239 Å, c = 8.288 Å, β = 97.24 °
Sm ×8 at 0.3231 0.6056 0.3217; neighbours 2 F at 2.30–2.54 Å, 7 O at 2.33–2.64 Å
Sm ×4 at 0.5000 0.0981 0.2500; neighbours 4 O at 2.37 Å, 5 F at 2.37–2.58 Å
B ×8 at 0.1805 0.5919 0.0224; neighbours 3 O at 1.37–1.39 Å
O ×8 at 0.3505 0.8951 0.1418; neighbours 1 B at 1.37 Å, 3 Sm at 2.37–2.63 Å
O ×8 at 0.2406 0.9441 0.4251; neighbours 1 B at 1.39 Å, 3 Sm at 2.33–2.56 Å
O ×8 at 0.1502 0.7283 0.1374; neighbours 1 B at 1.37 Å, 3 Sm at 2.38–2.64 Å
F ×4 at 0.5000 0.4787 0.2500; neighbours 3 Sm at 2.37–2.54 Å
F ×8 at 0.0518 0.3244 0.0404; neighbours 3 Sm at 2.30–2.58 Å
Volume 163.9 Å³ per formula unit, formation energy -1187 kcal/mol

Sr3B6O11F2
Space group P2_1 (No. 4), 44 atoms in the conventional cell
Cell: a = 6.355 Å, b = 8.215 Å, c = 9.343 Å, β = 101.55 °
Sr ×2 at 0.0195 0.2566 0.2371; neighbours 2 F at 2.42–2.49 Å, 7 O at 2.51–3.09 Å
Sr ×2 at 0.4351 0.6181 0.4688; neighbours 2 F at 2.42–2.44 Å, 8 O at 2.58–3.38 Å
Sr ×2 at 0.4540 0.1010 0.9463; neighbours 8 O at 2.47–3.26 Å, 2 F at 2.47 Å
B ×2 at 0.0697 0.6184 0.1440; neighbours 4 O at 1.45–1.51 Å
B ×2 at 0.1055 0.3959 0.9371; neighbours 4 O at 1.45–1.49 Å
B ×2 at 0.1085 0.1579 0.6267; neighbours 4 O at 1.44–1.50 Å
B ×2 at 0.6702 0.9029 0.2667; neighbours 4 O at 1.43–1.49 Å
B ×2 at 0.0098 0.9415 0.4436; neighbours 3 O at 1.36 Å
B ×2 at 0.2691 0.8790 0.2105; neighbours 3 O at 1.36–1.37 Å
O ×2 at 0.4510 0.9629 0.2735; neighbours 2 B at 1.37–1.49 Å, 3 Sr at 2.69–3.38 Å
O ×2 at 0.1636 0.0462 0.5137; neighbours 2 B at 1.37–1.49 Å, 2 Sr at 2.59–3.09 Å
O ×2 at 0.8190 0.0056 0.3717; neighbours 2 B at 1.37–1.48 Å, 2 Sr at 2.58–2.85 Å
O ×2 at 0.6912 0.7331 0.3084; neighbours 2 B at 1.44 Å, 2 Sr at 2.60 Å
O ×2 at 0.0522 0.7793 0.4492; neighbours 2 B at 1.36–1.50 Å, 2 Sr at 2.74–3.06 Å
O ×2 at 0.0866 0.9652 0.1631; neighbours 2 B at 1.36–1.49 Å, 1 Sr at 2.55 Å
O ×2 at 0.0146 0.0622 0.7274; neighbours 2 B at 1.44–1.48 Å, 3 Sr at 2.55–3.13 Å
O ×2 at 0.0787 0.2196 0.9574; neighbours 2 B at 1.46–1.48 Å, 2 Sr at 2.60–2.73 Å
O ×2 at 0.1377 0.4722 0.0798; neighbours 2 B at 1.45 Å, 2 Sr at 2.51–2.86 Å
O ×2 at 0.2723 0.7134 0.2012; neighbours 2 B at 1.36–1.51 Å, 2 Sr at 2.60–2.63 Å
O ×2 at 0.7020 0.9299 0.1209; neighbours 2 B at 1.43–1.46 Å, 2 Sr at 2.47–2.90 Å
F ×2 at 0.6653 0.3159 0.0970; neighbours 3 Sr at 2.42–2.48 Å
F ×2 at 0.3725 0.3364 0.3882; neighbours 3 Sr at 2.42–2.49 Å
Volume 239.0 Å³ per formula unit, formation energy -1609 kcal/mol

TlUB5O11F
Space group P1 (No. 1), 19 atoms in the conventional cell
Cell: a = 6.388 Å, b = 6.429 Å, c = 7.252 Å, α = 71.66 °, β = 87.86 °, γ = 60.40 °
U ×1 at 0.5738 0.6225 0.1202; neighbours 8 O at 1.77–2.60 Å
Tl ×1 at 0.1273 0.0303 0.5642; neighbours 5 O at 2.68–3.09 Å, 1 F at 2.72 Å
B ×1 at 0.0907 0.5206 0.7255; neighbours 3 O at 1.35–1.39 Å
B ×1 at 0.9009 0.9628 0.1126; neighbours 3 O at 1.36 Å
B ×1 at 0.1501 0.1754 0.0136; neighbours 4 O at 1.45–1.48 Å
B ×1 at 0.4817 0.1736 0.2021; neighbours 1 F at 1.40 Å, 3 O at 1.46–1.48 Å
B ×1 at 0.0737 0.5602 0.0501; neighbours 4 O at 1.45–1.47 Å
O ×1 at 0.8825 0.7605 0.1126; neighbours 2 B at 1.36–1.46 Å, 1 U at 2.52 Å
O ×1 at 0.7130 0.1632 0.1508; neighbours 2 B at 1.36–1.48 Å, 1 U at 2.56 Å
O ×1 at 0.1125 0.9595 0.0689; neighbours 2 B at 1.37–1.45 Å, 1 U at 2.60 Å
O ×1 at 0.5211 0.7219 0.8599; neighbours 1 U at 1.78 Å, 1 Tl at 2.77 Å
O ×1 at 0.3144 0.4471 0.1547; neighbours 2 B at 1.45 Å, 1 U at 2.39 Å
O ×1 at 0.4062 0.0612 0.0925; neighbours 2 B at 1.46 Å, 1 U at 2.41 Å
O ×1 at 0.6324 0.5192 0.3793; neighbours 1 U at 1.77 Å, 1 Tl at 3.09 Å
O ×1 at 0.0956 0.6243 0.5275; neighbours 1 B at 1.39 Å, 1 Tl at 2.81 Å
O ×1 at 0.1115 0.2876 0.7965; neighbours 2 B at 1.36–1.48 Å, 1 Tl at 2.68 Å
O ×1 at 0.0724 0.6600 0.8380; neighbours 2 B at 1.35–1.47 Å, 1 Tl at 2.74 Å
O ×1 at 0.9973 0.3704 0.0963; neighbours 2 B at 1.45–1.47 Å, 1 U at 2.41 Å
F ×1 at 0.5130 0.0460 0.4042; neighbours 1 B at 1.40 Å, 1 Tl at 2.72 Å
Volume 243.3 Å³ per formula unit, formation energy -1136 kcal/mol


## Relaxed crystal structure (±0.03 eV per atom)

### Tm5B2O6F9
Space group C2/c (No. 15), 88 atoms in the conventional cell
Cell: a = 20.235 Å, b = 5.999 Å, c = 8.162 Å, β = 100.32 °
Tm ×8 at 0.6939 0.1199 0.3196; neighbours 5 F at 2.18–2.38 Å, 4 O at 2.30–2.54 Å
Tm ×8 at 0.6094 0.3898 0.9054; neighbours 6 F at 2.20–2.88 Å, 3 O at 2.27–2.39 Å
Tm ×4 at 0.5000 0.1071 0.2500; neighbours 5 F at 2.27–2.56 Å, 4 O at 2.29–2.33 Å
B ×8 at 0.6113 0.9034 0.0620; neighbours 3 O at 1.36–1.39 Å
O ×8 at 0.5906 0.7600 0.9335; neighbours 1 B at 1.36 Å, 3 Tm at 2.27–2.54 Å
O ×8 at 0.6592 0.0601 0.0388; neighbours 1 B at 1.39 Å, 3 Tm at 2.30–2.39 Å
O ×8 at 0.5932 0.1041 0.7166; neighbours 1 B at 1.38 Å, 3 Tm at 2.29–2.46 Å
F ×8 at 0.7105 0.4242 0.4809; neighbours 3 Tm at 2.24–2.31 Å
F ×8 at 0.6319 0.5742 0.6849; neighbours 3 Tm at 2.23–2.38 Å
F ×4 at 0.0000 0.9857 0.2500; neighbours 3 Tm at 2.27–2.46 Å
F ×8 at 0.7256 0.7782 0.2867; neighbours 3 Tm at 2.18–2.88 Å
F ×8 at 0.5315 0.1795 0.9840; neighbours 3 Tm at 2.20–2.56 Å
Volume 243.7 Å³ per formula unit, formation energy -87.25 eV per formula unit